# Relaxed crystal structures (computed, machine-learned potential, ±0.03 eV/atom)

### ZnV2O4
Space group Fd-3m (No. 227), 56 atoms in the conventional cell, origin choice 2
Cell: a = 8.384 Å
V ×16 at 0.0000 0.5000 0.5000
Zn ×8 at 0.6250 0.6250 0.6250
O ×32 at 0.4897 0.7603 0.4897
Volume 73.7 Å³ per formula unit, formation energy -2.406 eV/atom

### ZnV2O4
Space group Pbcm (No. 57), 28 atoms in the conventional cell
Cell: a = 2.875 Å, b = 9.543 Å, c = 9.802 Å
V ×8 at 0.2363 0.1197 0.9283
Zn ×4 at 0.7213 0.3657 0.7500
O ×8 at 0.7557 0.9779 0.6132
O ×4 at 0.7165 0.2500 0.5000
O ×4 at 0.2126 0.2870 0.2500
Volume 67.2 Å³ per formula unit, formation energy -2.278 eV/atom

### ZnV2O4
Space group Imma (No. 74), 28 atoms in the conventional cell
Cell: a = 5.941 Å, b = 5.951 Å, c = 8.441 Å
V ×4 at 0.0000 0.7500 0.6199
V ×4 at 0.7500 0.2500 0.7500
Zn ×4 at 0.5000 0.5000 0.5000
O ×8 at 0.7435 0.2500 0.5136
O ×8 at 0.0000 0.9847 0.2512
Volume 74.6 Å³ per formula unit, formation energy -2.255 eV/atom

### ZnV2O4
Space group C2/c (No. 15), 28 atoms in the conventional cell
Cell: a = 8.324 Å, b = 8.234 Å, c = 5.932 Å, β = 134.29 °
V ×4 at 0.0000 0.5000 0.0000
V ×4 at 0.7500 0.7500 0.5000
Zn ×4 at 0.2500 0.2500 0.0000
O ×8 at 0.7196 0.0060 0.9657
O ×8 at 0.0047 0.7455 0.9941
Volume 72.8 Å³ per formula unit, formation energy -2.219 eV/atom

### ZnV2O4
Space group P3 (No. 143), 42 atoms in the conventional cell
Cell: a = 5.930 Å, c = 14.560 Å
V ×3 at 0.5011 0.4989 0.1671
V ×3 at 0.1664 0.8333 0.4996
V ×1 at 0.3333 0.6667 0.3338
V ×3 at 0.8344 0.1656 0.8324
V ×1 at 0.0000 0.0000 0.6655
V ×1 at 0.3333 0.6667 0.9576
Zn ×1 at 0.0000 0.0000 0.0445
Zn ×1 at 0.6667 0.3333 0.3751
Zn ×1 at 0.6667 0.3333 0.0018
Zn ×1 at 0.3333 0.6667 0.7071
Zn ×1 at 0.0000 0.0000 0.2908
Zn ×1 at 0.6667 0.3333 0.6248
O ×3 at 0.3549 0.1776 0.0921
O ×1 at 0.6667 0.3333 0.2417
O ×3 at 0.1816 0.8187 0.2465
O ×3 at 0.0278 0.5158 0.4204
O ×1 at 0.3333 0.6667 0.0880
O ×1 at 0.3333 0.6667 0.5726
O ×3 at 0.8492 0.1553 0.5796
O ×3 at 0.6946 0.8519 0.7525
O ×1 at 0.0000 0.0000 0.4267
O ×1 at 0.0000 0.0000 0.9066
O ×3 at 0.5107 0.4976 0.9104
O ×1 at 0.6667 0.3333 0.7607
Volume 73.9 Å³ per formula unit, formation energy -2.379 eV/atom

### ZnVO3
Space group Pnma (No. 62), 20 atoms in the conventional cell
Cell: a = 5.057 Å, b = 7.474 Å, c = 5.064 Å
V ×4 at 0.5000 0.5000 0.5000
Zn ×4 at 0.4650 0.2500 0.9915
O ×4 at 0.9309 0.7500 0.1107
O ×8 at 0.1927 0.0605 0.3318
Volume 47.9 Å³ per formula unit, formation energy -2.165 eV/atom